Crystal structures of MgCo4P12O36 (calculated, ±8 kcal/mol)

a) P1, 620.8 Å³ per formula unit, relative energy 48.3 kcal/mol; a = 8.460 Å, b = 8.517 Å, c = 8.620 Å, α = 90.7 °, β = 91.6 °, γ = 90.8 °
   Mg: 6 O at 1.94–2.58 Å
   Co: 6 O at 1.93–2.39 Å
   P: 4 O at 1.46–1.62 Å
   O: 1 to 2 P at 1.46–1.62 Å, 0 to 1 Co at 1.93–2.39 Å, 0 to 1 Mg at 1.94–2.58 Å

b) P1, 602.9 Å³ per formula unit, relative energy 0.0 kcal/mol; a = 8.338 Å, b = 8.433 Å, c = 8.574 Å, α = 89.1 °, β = 89.6 °, γ = 89.8 °
   Mg: 6 O at 2.03–2.17 Å
   Co: 6 O at 1.90–2.23 Å
   P: 4 O at 1.46–1.61 Å
   O: 1 to 2 P at 1.46–1.61 Å, 0 to 1 Co at 1.90–2.23 Å, 0 to 1 Mg at 2.03–2.17 Å

---

Crystal structures of MgCo4S8 (±2 kcal/mol)

a) R-3m, 211.9 Å³ per formula unit, relative energy 4.9 kcal/mol
   Mg: 6 S at 2.49 Å
   Co: 6 S at 2.25–2.27 Å
   S: 3 Co at 2.25–2.27 Å, 0 to 1 Mg at 2.49 Å

b) Imm2, 217.1 Å³ per formula unit, relative energy 0.0 kcal/mol
   Mg: 4 S at 2.34 Å
   Co: 6 S at 2.21–2.31 Å
   S: 3 Co at 2.21–2.31 Å, 0 to 1 Mg at 2.34 Å

c) R3m, 217.9 Å³ per formula unit, relative energy 2.4 kcal/mol
   Mg: 6 S at 2.54 Å
   Co: 6 S at 2.24–2.27 Å
   S: 3 Co at 2.24–2.27 Å, 0 to 1 Mg at 2.54 Å

d) P1, 203.6 Å³ per formula unit, relative energy 37.8 kcal/mol
   Mg: 4 S at 2.75–2.99 Å
   Co: 5 S at 2.19–2.42 Å
   S: 1 S at 2.13 Å, 2 to 3 Co at 2.19–2.42 Å, 0 to 1 Mg at 2.75–2.99 Å

e) P1, 256.1 Å³ per formula unit, relative energy 51.5 kcal/mol
   Mg: 4 S at 2.44 Å
   Co: 5 S at 2.14–2.23 Å
   S: 2 to 3 Co at 2.14–2.23 Å, 0 to 1 Mg at 2.44 Å

f) P1, 205.0 Å³ per formula unit, relative energy 38.6 kcal/mol
   Mg: 5 S at 2.56–2.91 Å
   Co: 5 S at 2.20–2.39 Å
   S: 1 S at 2.11–2.19 Å, 2 to 3 Co at 2.20–2.39 Å, 0 to 1 Mg at 2.56–2.91 Å